# Mixtures of solids and their lowest-energy products at 0 K (calculated, from a machine-learned potential)

Yb2O3 + Nb2O5 = 2 YbNbO4
Formation energies (kJ/mol): Yb2O3 −1785; Nb2O5 −1919; YbNbO4 −1936.
ΔE = 2×(−1936) − 1×(−1785) − 1×(−1919) = −168 ± 19 kJ/mol

2 GaBr3 + Sn = 2 GaBr2 + SnBr2
Formation energies (kJ/mol): GaBr3 −373.4; Sn 0.0; GaBr2 −259.5; SnBr2 −241.8.
ΔE = 2×(−259.5) + 1×(−241.8) − 2×(−373.4) − 1×(0.0) ≈ −14 ± 17 kJ/mol

3 Gd2S3 + Sc2S3 = 2 Gd3ScS6
Formation energies (kJ/mol): Gd2S3 −1155; Sc2S3 −1068; Gd3ScS6 −2279.
ΔE = 2×(−2279) − 3×(−1155) − 1×(−1068) = −25 ± 40 kJ/mol

PbSe + ReSe2: no products of lower energy found

SnF4 + Ir: no products of lower energy found

GaN + AlN: no products of lower energy found

CaS + Co2S3: no products of lower energy found

SiCl4 + RuCl3: no products of lower energy found

LuF3 + Er = Lu + ErF3
Formation energies (kJ/mol): LuF3 −1683; Er 0; Lu 0; ErF3 −1707.
ΔE = 1×(0) + 1×(−1707) − 1×(−1683) − 1×(0) = −24 ± 10 kJ/mol

Ta2O5 + Tc: no products of lower energy found


# Relaxed crystal structures (±3 kJ/mol per atom)

### YbO3
Space group P2_1/m (No. 11), 8 atoms in the conventional cell
Cell: a = 3.890 Å, b = 3.650 Å, c = 6.655 Å, β = 97.45 °
Yb ×2 at 0.2870 0.2500 0.6700; neighbours 9 O at 2.18–3.16 Å
O ×2 at 0.3465 0.2500 0.1480; neighbours 1 O at 1.33 Å, 3 Yb at 2.53–3.16 Å
O ×2 at 0.0093 0.2500 0.1640; neighbours 1 O at 1.33 Å, 2 Yb at 2.49 Å
O ×2 at 0.7533 0.2500 0.5189; neighbours 4 Yb at 2.18–2.21 Å
Volume 46.8 Å³ per formula unit, formation energy -815 kJ/mol

### Ba3P3I2
Space group Pnma (No. 62), 32 atoms in the conventional cell
Cell: a = 17.168 Å, b = 4.509 Å, c = 14.057 Å
Ba ×4 at 0.1445 0.2500 0.4599; neighbours 5 P at 3.18–3.46 Å, 3 I at 3.51–3.61 Å
Ba ×4 at 0.6585 0.2500 0.7130; neighbours 5 P at 3.11–3.34 Å, 3 I at 3.45–3.58 Å
Ba ×4 at 0.3727 0.2500 0.6171; neighbours 6 P at 3.24–3.53 Å, 4 I at 3.52–4.03 Å
P ×4 at 0.7851 0.2500 0.3743; neighbours 2 P at 2.14–2.15 Å, 6 Ba at 3.34–3.53 Å
P ×4 at 0.7102 0.2500 0.2514; neighbours 1 P at 2.15 Å, 5 Ba at 3.18–3.24 Å
P ×4 at 0.7223 0.2500 0.5057; neighbours 1 P at 2.14 Å, 5 Ba at 3.11–3.27 Å
I ×4 at 0.9698 0.2500 0.1128; neighbours 5 Ba at 3.45–3.64 Å
I ×4 at 0.9911 0.2500 0.6355; neighbours 5 Ba at 3.51–4.03 Å
Volume 272.0 Å³ per formula unit, formation energy -1143 kJ/mol


# Median bond lengths in relaxed crystals

| bond | neighbours | average length, median (Å) | average length, middle 80% (Å) | crystals | example |
| --- | --- | --- | --- | --- | --- |
| Yb–O | 5 | 2.15 | 2.13–2.19 | 4 | YbNdO3 |
| Yb–O | 6 | 2.23 | 2.16–2.41 | 64 | CsYbO3 |
| Yb–O | 7 | 2.31 | 2.26–2.31 | 6 | Yb2Mo4O15 |
| Yb–O | 8 | 2.34 | 2.32–2.39 | 22 | Yb2Nd2O5 |
| Yb–O | 12 | 2.68 | 2.53–2.83 | 18 | Co2Yb2O5 |


# Isostructural YbMO3, M = Ti, Cr, Cu and Zn, Pm-3m (No. 221) (±0.03 eV per atom)

compound  a (Å)  volume per formula unit (Å³)  M–O distance (Å)  formation energy (eV per formula unit)
YbTiO3    3.844  56.8                          1.92              -16.85
YbCrO3    3.762  53.2                          1.88              -13.56
YbCuO3    3.715  51.3                          1.86              -9.13
YbZnO3    3.773  53.7                          1.89              -9.55


# Mixtures of solids and their lowest-energy products at 0 K

Yb2O3 + 6 Li ⟶ 2 Yb + 3 Li2O
Formation energies (kJ/mol): Yb2O3 -1785.48; Li 0.00; Yb 0.00; Li2O -600.96.
ΔE = 2×(0.00) + 3×(-600.96) − 1×(-1785.48) − 6×(0.00) ≈ -17 ± 20 kJ/mol

XeF6 + KF: no products of lower energy found

SnF4 + HoF3: no products of lower energy found


Yb2O3 + Rb: no products of lower energy found
2 HgTe + Pu → 2 Hg + PuTe2   -3.03 ± 0.19 eV